## Crystal structure (computed, ±3 kJ/mol per atom)

### Mg14ZnYO16
Space group Pmmm (No. 47), 32 atoms in the conventional cell
Cell: a = 4.290 Å, b = 8.578 Å, c = 8.604 Å
Y ×1 at 0.0000 0.0000 0.0000
Mg ×1 at 0.0000 0.5000 0.0000
Mg ×1 at 0.0000 0.5000 0.5000
Mg ×2 at 0.5000 0.0000 0.2650
Mg ×2 at 0.5000 0.5000 0.2528
Mg ×2 at 0.5000 0.2634 0.0000
Mg ×2 at 0.5000 0.2533 0.5000
Mg ×4 at 0.0000 0.2576 0.2588
Zn ×1 at 0.0000 0.0000 0.5000
O ×2 at 0.0000 0.2598 0.0000
O ×2 at 0.0000 0.2625 0.5000
O ×4 at 0.5000 0.2504 0.2487
O ×1 at 0.5000 0.0000 0.0000
O ×1 at 0.5000 0.0000 0.5000
O ×1 at 0.5000 0.5000 0.0000
O ×1 at 0.5000 0.5000 0.5000
O ×2 at 0.0000 0.0000 0.2537
O ×2 at 0.0000 0.5000 0.2484
Volume 316.6 Å³ per formula unit, formation energy -9092 kJ/mol

## Crystal structures

### Mg3ZnO4
Space group P4/mmm (No. 123), 8 atoms in the conventional cell
Cell: a = 2.974 Å, c = 8.406 Å
Mg ×2 at 0.5000 0.5000 0.7500; neighbours 6 O at 2.10 Å
Mg ×1 at 0.0000 0.0000 0.5000; neighbours 6 O at 2.08–2.10 Å
Zn ×1 at 0.0000 0.0000 0.0000; neighbours 6 O at 2.10–2.12 Å
O ×2 at 0.0000 0.0000 0.2525; neighbours 5 Mg at 2.08–2.10 Å, 1 Zn at 2.12 Å
O ×1 at 0.5000 0.5000 0.0000; neighbours 2 Mg at 2.10 Å, 4 Zn at 2.10 Å
O ×1 at 0.5000 0.5000 0.5000; neighbours 6 Mg at 2.10 Å
Volume 74.4 Å³ per formula unit, formation energy -2142 kJ/mol
Same arrangement of atoms: NiMn3O4

### Mg3ZnO4
Space group Cmmm (No. 65), 16 atoms in the conventional cell
Cell: a = 5.942 Å, b = 8.406 Å, c = 2.975 Å
Mg ×2 at 0.0000 0.0000 0.0000; neighbours 6 O at 2.08 Å
Mg ×4 at 0.7500 0.2500 0.5000; neighbours 6 O at 2.10 Å
Zn ×2 at 0.0000 0.5000 0.0000; neighbours 6 O at 2.12 Å
O ×4 at 0.0000 0.2476 0.0000; neighbours 5 Mg at 2.08–2.10 Å, 1 Zn at 2.12 Å
O ×4 at 0.2455 0.0000 0.5000; neighbours 4 Mg at 2.08–2.10 Å, 2 Zn at 2.12 Å
Volume 74.3 Å³ per formula unit, formation energy -2143 kJ/mol